## Relaxed crystal structures (calculated, ±5 kJ/mol per atom)

### Lu2Ge2O7
Space group P4_12_12 (No. 92), 44 atoms in the conventional cell
Cell: a = 6.703 Å, c = 12.189 Å
Lu ×8 at 0.1442 0.3727 0.3859
Ge ×8 at 0.1500 0.8990 0.3819
O ×4 at 0.8040 0.1960 0.7500
O ×8 at 0.9642 0.0781 0.3784
O ×8 at 0.8375 0.4351 0.3209
O ×8 at 0.3210 0.8581 0.0438
Volume 136.9 Å³ per formula unit, formation energy −3162 kJ/mol
Same arrangement of atoms: Tb2Ge2O7, Dy2Ge2O7, Ho2Ge2O7, Eu2Ge2O7

---

### Lu2GeO5
Space group P2_1/c (No. 14), 32 atoms in the conventional cell
Cell: a = 9.127 Å, b = 6.780 Å, c = 6.624 Å, β = 98.00 °
Lu ×4 at 0.0313 0.1193 0.2278
Lu ×4 at 0.3481 0.1436 0.9750
Ge ×4 at 0.3008 0.6031 0.9802
O ×4 at 0.1077 0.8527 0.4711
O ×4 at 0.1049 0.3801 0.4119
O ×4 at 0.2808 0.0675 0.2742
O ×4 at 0.4031 0.6835 0.4847
O ×4 at 0.3652 0.4260 0.1589
Volume 101.5 Å³ per formula unit, formation energy −2542 kJ/mol

---

### ZnLu2GeO6
Space group Fm-3m (No. 225), 40 atoms in the conventional cell
Cell: a = 7.524 Å
Lu ×8 at 0.7500 0.7500 0.2500
Zn ×4 at 0.0000 0.0000 0.0000
Ge ×4 at 0.0000 0.0000 0.5000
O ×24 at 0.7585 0.0000 0.5000
Volume 106.5 Å³ per formula unit, formation energy −2489 kJ/mol
Same arrangement of atoms: Pb2TcReO6, K2TlNiF6, Rb2CuBiBr6, K2AgCeF6

---

### LuOsGe2
Space group Pbam (No. 55), 48 atoms in the conventional cell
Cell: a = 9.437 Å, b = 10.452 Å, c = 8.245 Å
Lu ×8 at 0.3229 0.4491 0.2485
Lu ×4 at 0.3352 0.1765 0.0000
Ge ×8 at 0.3392 0.1791 0.3488
Ge ×4 at 0.0409 0.1170 0.5000
Ge ×4 at 0.0358 0.1160 0.0000
Ge ×4 at 0.1259 0.4001 0.5000
Ge ×4 at 0.1315 0.3968 0.0000
Os ×8 at 0.0862 0.2359 0.2498
Os ×4 at 0.0000 0.5000 0.2481
Volume 67.8 Å³ per formula unit, formation energy −223 kJ/mol

---

### Lu4Os7Ge6
Space group Im-3m (No. 229), 34 atoms in the conventional cell
Cell: a = 8.226 Å
Lu ×8 at 0.7500 0.7500 0.2500
Ge ×12 at 0.5000 0.5000 0.1918
Os ×12 at 0.0000 0.5000 0.2500
Os ×2 at 0.0000 0.0000 0.0000
Volume 278.3 Å³ per formula unit, formation energy −766 kJ/mol
Same arrangement of atoms: Sc4Ir7Si6, U4Tc7Ge6, Sc4Rh7Ge6, U4Tc7Si6

---

### LuPdGe
Space group Imm2 (No. 44), 36 atoms in the conventional cell
Cell: a = 4.300 Å, b = 20.325 Å, c = 7.472 Å
Lu ×2 at 0.0000 0.5000 0.4657
Lu ×4 at 0.0000 0.8328 0.4638
Lu ×2 at 0.0000 0.0000 0.5494
Lu ×4 at 0.0000 0.6666 0.5431
Ge ×4 at 0.0000 0.5658 0.8484
Ge ×4 at 0.0000 0.7369 0.1605
Ge ×4 at 0.0000 0.9067 0.8452
Pd ×4 at 0.0000 0.6052 0.1734
Pd ×4 at 0.0000 0.7680 0.8319
Pd ×4 at 0.0000 0.9278 0.1772
Volume 54.4 Å³ per formula unit, formation energy −303 kJ/mol

---

### Lu2Pt9Ge3
Space group C2/c (No. 15), 56 atoms in the conventional cell
Cell: a = 13.216 Å, b = 7.716 Å, c = 9.883 Å, β = 116.74 °
Lu ×8 at 0.1690 0.5864 0.2506
Ge ×4 at 0.7500 0.2500 0.0000
Ge ×8 at 0.5882 0.2289 0.4967
Pt ×8 at 0.8938 0.1891 0.2573
Pt ×8 at 0.9415 0.4197 0.0789
Pt ×4 at 0.5000 0.3678 0.2500
Pt ×8 at 0.6120 0.4103 0.0728
Pt ×8 at 0.2247 0.9157 0.4207
Volume 225.0 Å³ per formula unit, formation energy −1062 kJ/mol

---

### Lu3Rh4Ge13
Space group Pm-3n (No. 223), 40 atoms in the conventional cell
Cell: a = 8.840 Å
Lu ×6 at 0.0000 0.2500 0.5000
Ge ×24 at 0.5000 0.3540 0.1898
Ge ×2 at 0.0000 0.0000 0.0000
Rh ×8 at 0.7500 0.2500 0.2500
Volume 345.4 Å³ per formula unit, formation energy −1033 kJ/mol
Same arrangement of atoms: Nd3Ru4Ge13, Nd3Rh4Ge13, Tm3Rh4Ge13, Tb3Rh4Ge13

* * *

## Relaxed crystal structure (±1.2 kcal/mol per atom)

### Lu5Rh4Ge10
Space group P4/mbm (No. 127), 38 atoms in the conventional cell
Cell: a = 12.771 Å, c = 4.205 Å
Lu ×2 at 0.0000 0.0000 0.0000; neighbours 12 Ge at 2.90–3.29 Å, 4 Rh at 3.15 Å, 2 Lu at 4.20 Å
Lu ×4 at 0.1737 0.6737 0.5000; neighbours 8 Ge at 2.85–3.06 Å, 4 Rh at 3.05 Å, 5 Lu at 3.74–4.20 Å
Lu ×4 at 0.3875 0.8875 0.5000; neighbours 10 Ge at 3.16–3.31 Å, 4 Rh at 3.25 Å, 6 Lu at 3.74–4.20 Å
Ge ×4 at 0.0669 0.5669 0.0000; neighbours 1 Ge at 2.42 Å, 2 Rh at 2.46 Å, 6 Lu at 2.85–3.16 Å
Ge ×8 at 0.1626 0.1999 0.0000; neighbours 2 Rh at 2.41–2.52 Å, 1 Ge at 2.48 Å, 5 Lu at 2.98–3.29 Å
Ge ×8 at 0.1562 0.0051 0.5000; neighbours 2 Rh at 2.40 Å, 2 Ge at 2.82 Å, 4 Lu at 2.90–3.31 Å
Rh ×8 at 0.2458 0.0206 0.0000; neighbours 5 Ge at 2.40–2.52 Å, 5 Lu at 3.05–3.25 Å
Volume 342.9 Å³ per formula unit, formation energy −360 kcal/mol